## Crystal structures (computed, machine-learned potential, ±0.03 eV/atom)

### CsSbS6
Space group P2_1/c (No. 14), 32 atoms in the conventional cell
Cell: a = 5.810 Å, b = 14.251 Å, c = 11.353 Å, β = 108.57 °
Cs ×4; neighbours 12 S at 3.55–4.29 Å
Sb ×4; neighbours 4 S at 2.40–2.72 Å
S ×4; neighbours 1 S at 2.06 Å, 1 Sb at 2.51 Å, 1 Cs at 3.57 Å
S ×4; neighbours 2 S at 2.06 Å, 2 Cs at 3.64–4.29 Å
S ×4; neighbours 2 Sb at 2.40–2.62 Å, 2 Cs at 3.55–3.59 Å
S ×4; neighbours 1 S at 2.06 Å, 1 Sb at 2.72 Å, 3 Cs at 3.61–3.73 Å
S ×4; neighbours 2 S at 2.06 Å, 2 Cs at 3.63–4.05 Å
S ×4; neighbours 2 S at 2.07 Å, 2 Cs at 3.79–4.01 Å
Volume 222.7 Å³ per formula unit, formation energy -0.456 eV/atom

### Cs2Sb8S13
Space group P-1 (No. 2), 46 atoms in the conventional cell
Cell: a = 8.205 Å, b = 11.356 Å, c = 15.301 Å, α = 85.07 °, β = 77.95 °, γ = 71.09 °
Cs ×2; neighbours 9 S at 3.40–4.10 Å
Cs ×2; neighbours 8 S at 3.45–4.41 Å
Sb ×2; neighbours 3 S at 2.42–2.48 Å
Sb ×2; neighbours 3 S at 2.47–2.51 Å
Sb ×2; neighbours 3 S at 2.40–2.50 Å
Sb ×2; neighbours 3 S at 2.47–2.55 Å
Sb ×2; neighbours 4 S at 2.44–2.91 Å
Sb ×2; neighbours 3 S at 2.43–2.53 Å
Sb ×2; neighbours 3 S at 2.45–2.47 Å
Sb ×2; neighbours 4 S at 2.41–2.79 Å
S ×2; neighbours 2 Sb at 2.43–2.49 Å, 1 Cs at 3.56 Å
S ×2; neighbours 2 Sb at 2.48 Å, 1 Cs at 3.85 Å
S ×2; neighbours 2 Sb at 2.41–2.79 Å, 1 Cs at 3.90 Å
S ×2; neighbours 2 Sb at 2.40–2.91 Å
S ×2; neighbours 2 Sb at 2.47 Å, 2 Cs at 3.50–3.57 Å
S ×2; neighbours 2 Sb at 2.42–2.56 Å, 3 Cs at 3.45–4.41 Å
S ×2; neighbours 2 Sb at 2.47–2.54 Å, 1 Cs at 3.40 Å
S ×2; neighbours 2 Sb at 2.47–2.50 Å
S ×2; neighbours 2 Sb at 2.46 Å, 2 Cs at 4.00–4.05 Å
S ×2; neighbours 2 Sb at 2.51–2.55 Å, 1 Cs at 3.89 Å
S ×2; neighbours 2 Sb at 2.45–2.49 Å, 2 Cs at 3.47–4.10 Å
S ×2; neighbours 2 Sb at 2.44–2.67 Å, 1 Cs at 3.50 Å
S ×2; neighbours 2 Sb at 2.45–2.53 Å, 2 Cs at 3.55–3.91 Å
Volume 659.4 Å³ per formula unit, formation energy -0.518 eV/atom

### Cs3Sb5S9
Space group Cm (No. 8), 68 atoms in the conventional cell
Cell: a = 9.223 Å, b = 24.864 Å, c = 9.289 Å, β = 105.46 °
Cs ×4; neighbours 10 S at 3.53–4.14 Å
Cs ×4; neighbours 9 S at 3.51–3.82 Å
Cs ×4; neighbours 9 S at 3.47–3.87 Å
Sb ×4; neighbours 3 S at 2.53–2.56 Å
Sb ×4; neighbours 5 S at 2.50–2.86 Å
Sb ×4; neighbours 3 S at 2.36–2.49 Å
Sb ×4; neighbours 3 S at 2.38–2.49 Å
Sb ×2; neighbours 3 S at 2.45–2.48 Å
Sb ×2; neighbours 3 S at 2.47–2.53 Å
S ×2; neighbours 3 Sb at 2.45–2.86 Å, 2 Cs at 3.69 Å
S ×2; neighbours 3 Sb at 2.53–2.78 Å, 2 Cs at 4.14 Å
S ×4; neighbours 2 Sb at 2.49 Å, 4 Cs at 3.53–3.61 Å
S ×4; neighbours 1 Sb at 2.36 Å, 4 Cs at 3.47–3.82 Å
S ×4; neighbours 1 Sb at 2.38 Å, 4 Cs at 3.51–3.87 Å
S ×4; neighbours 2 Sb at 2.43–2.69 Å, 4 Cs at 3.55–3.79 Å
S ×4; neighbours 2 Sb at 2.45–2.62 Å, 4 Cs at 3.58–3.82 Å
S ×2; neighbours 2 Sb at 2.56 Å, 2 Cs at 3.74 Å
S ×2; neighbours 2 Sb at 2.55 Å, 2 Cs at 3.96 Å
S ×4; neighbours 2 Sb at 2.48 Å, 2 Cs at 3.51–3.92 Å
S ×4; neighbours 2 Sb at 2.47–2.53 Å, 2 Cs at 3.53–4.00 Å
Volume 513.3 Å³ per formula unit, formation energy -0.713 eV/atom